# Crystal structures (computed, from a machine-learned potential, ±0.05 eV/atom)

### GdTmFe2Ni8
Space group Pmm2 (No. 25), 12 atoms in the conventional cell
Cell: a = 3.915 Å, b = 4.931 Å, c = 8.542 Å
Gd ×1 at 0.0000 0.5000 0.0002
Tm ×1 at 0.0000 0.0000 0.4998
Fe ×1 at 0.0000 0.5000 0.3355
Fe ×1 at 0.0000 0.0000 0.8311
Ni ×1 at 0.0000 0.0000 0.1692
Ni ×1 at 0.0000 0.5000 0.6643
Ni ×1 at 0.5000 0.5000 0.5008
Ni ×1 at 0.5000 0.0000 0.0008
Ni ×2 at 0.5000 0.7525 0.2518
Ni ×2 at 0.5000 0.2499 0.7473
Volume 164.9 Å³ per formula unit, formation energy -0.226 eV/atom

### GdFeO3
Space group Pnma (No. 62), 20 atoms in the conventional cell
Cell: a = 5.607 Å, b = 7.628 Å, c = 5.319 Å
Gd ×4 at 0.5662 0.7500 0.4832
Fe ×4 at 0.0000 0.5000 0.5000
O ×8 at 0.1974 0.0540 0.8054
O ×4 at 0.4651 0.7500 0.8955
Volume 56.9 Å³ per formula unit, formation energy -2.833 eV/atom

### Rb7GdFe6P8O34
Space group P-1 (No. 2), 56 atoms in the conventional cell
Cell: a = 9.224 Å, b = 9.842 Å, c = 9.957 Å, α = 91.93 °, β = 94.14 °, γ = 115.89 °
Rb ×2 at 0.0735 0.2060 0.3420
Rb ×2 at 0.6262 0.9806 0.3716
Rb ×2 at 0.6830 0.4394 0.9031
Rb ×1 at 0.5000 0.0000 0.0000
Gd ×1 at 0.5000 0.5000 0.5000
Fe ×2 at 0.1556 0.1062 0.9667
Fe ×2 at 0.8350 0.0925 0.7531
Fe ×2 at 0.8437 0.4235 0.2770
P ×2 at 0.7905 0.3315 0.5716
P ×2 at 0.1974 0.2655 0.6925
P ×2 at 0.9094 0.2322 0.0368
P ×2 at 0.5587 0.7563 0.7808
O ×2 at 0.3750 0.2166 0.0693
O ×2 at 0.8483 0.3130 0.4328
O ×2 at 0.0177 0.1605 0.6437
O ×2 at 0.1790 0.9142 0.8921
O ×2 at 0.2603 0.1940 0.8019
O ×2 at 0.9324 0.0064 0.8761
O ×2 at 0.2171 0.4196 0.7498
O ×2 at 0.0871 0.2673 0.0263
O ×2 at 0.6174 0.2688 0.2240
O ×2 at 0.2957 0.2862 0.5714
O ×2 at 0.7142 0.1729 0.6251
O ×2 at 0.6636 0.3914 0.5524
O ×2 at 0.8143 0.2166 0.8977
O ×2 at 0.9080 0.3675 0.1158
O ×2 at 0.5794 0.6254 0.7123
O ×2 at 0.6498 0.9011 0.7055
O ×2 at 0.9288 0.4397 0.6713
Volume 808.9 Å³ per formula unit, formation energy -2.463 eV/atom

* * *

# Crystal structure (±3 kJ/mol per atom)

Gd2FeSbO7
Space group Imma (No. 74), 44 atoms in the conventional cell
Cell: a = 7.215 Å, b = 7.323 Å, c = 10.243 Å
Gd ×4 at 0.2500 0.2500 0.2500; neighbours 8 O at 2.20–2.53 Å
Gd ×4 at 0.0000 0.0000 0.5000; neighbours 8 O at 2.24–2.52 Å
Fe ×4 at 0.7500 0.7500 0.2500; neighbours 6 O at 2.01–2.05 Å
Sb ×4 at 0.5000 0.5000 0.5000; neighbours 6 O at 1.96–1.99 Å
O ×4 at 0.0000 0.2500 0.6631; neighbours 2 Fe at 2.01 Å, 2 Gd at 2.48 Å
O ×4 at 0.5000 0.7500 0.5763; neighbours 2 Sb at 1.99 Å, 2 Gd at 2.53 Å
O ×16 at 0.7016 0.5368 0.3746; neighbours 1 Sb at 1.96 Å, 1 Fe at 2.05 Å, 2 Gd at 2.48–2.52 Å
O ×4 at 0.0000 0.2500 0.3735; neighbours 4 Gd at 2.20–2.24 Å
Volume 135.3 Å³ per formula unit, formation energy -2932 kJ/mol